## Relaxed crystal structures (calculated, ±0.05 eV/atom)

### La2Ni3
Space group Cmce (No. 64), 20 atoms in the conventional cell
Cell: a = 5.100 Å, b = 9.597 Å, c = 7.887 Å
La ×8 at 0.0000 0.1563 0.0963; neighbours 10 Ni at 2.95–3.52 Å, 9 La at 3.36–5.10 Å
Ni ×4 at 0.0000 0.5000 0.0000; neighbours 4 Ni at 2.50 Å, 8 La at 3.05–3.52 Å
Ni ×8 at 0.2500 0.4096 0.2500; neighbours 4 Ni at 2.50–2.55 Å, 6 La at 2.95–3.08 Å
Volume 96.5 Å³ per formula unit, formation energy -0.289 eV/atom

### La3Ni
Space group Pnma (No. 62), 16 atoms in the conventional cell
Cell: a = 7.206 Å, b = 10.214 Å, c = 6.593 Å
La ×8 at 0.1727 0.0674 0.3279; neighbours 3 Ni at 2.88–3.65 Å, 12 La at 3.64–5.17 Å
La ×4 at 0.0340 0.2500 0.8507; neighbours 3 Ni at 2.90–3.95 Å, 12 La at 3.76–4.04 Å
Ni ×4 at 0.3813 0.2500 0.0738; neighbours 9 La at 2.88–3.95 Å
Volume 121.3 Å³ per formula unit, formation energy -0.144 eV/atom

### LaNi5
Space group P6/mmm (No. 191), 6 atoms in the conventional cell
Cell: a = 4.989 Å, c = 3.952 Å
La ×1 at 0.0000 0.0000 0.0000; neighbours 18 Ni at 2.88–3.18 Å, 8 La at 3.95–4.99 Å
Ni ×3 at 0.0000 0.5000 0.5000; neighbours 8 Ni at 2.45–2.49 Å, 4 La at 3.18 Å
Ni ×2 at 0.3333 0.6667 0.0000; neighbours 9 Ni at 2.45–2.88 Å, 3 La at 2.88 Å
Volume 85.2 Å³ per formula unit, formation energy -0.257 eV/atom
Same arrangement of atoms: CeCo5, LaCo5, EuNi5, CeFe5

### La2Ni7
Space group R-3m (No. 166), 54 atoms in the conventional cell
Cell: a = 5.037 Å, c = 36.741 Å
La ×6 at 0.6667 0.3333 0.2827; neighbours 18 Ni at 2.91–3.29 Å, 8 La at 3.53–5.04 Å
La ×6 at 0.6667 0.3333 0.1867; neighbours 12 Ni at 2.89–3.23 Å, 10 La at 3.26–5.04 Å
Ni ×3 at 0.3333 0.6667 0.1667; neighbours 6 Ni at 2.59 Å, 6 La at 3.00 Å
Ni ×6 at 0.6667 0.3333 0.0547; neighbours 9 Ni at 2.45–2.91 Å, 3 La at 2.91 Å
Ni ×6 at 0.3333 0.6667 0.2792; neighbours 9 Ni at 2.46–2.91 Å, 3 La at 2.91 Å
Ni ×9 at 0.5000 0.0000 0.0000; neighbours 8 Ni at 2.46–2.52 Å, 4 La at 3.13 Å
Ni ×18 at 0.6654 0.8327 0.2250; neighbours 7 Ni at 2.45–2.59 Å, 5 La at 2.89–3.29 Å
Volume 134.6 Å³ per formula unit, formation energy -0.291 eV/atom
Same arrangement of atoms: Pr2Co7, Nd2Ni7, La2Co7, Pr2Ni7

### Ni3La4O10
Space group C2/m (No. 12), 68 atoms in the conventional cell
Cell: a = 27.804 Å, b = 5.376 Å, c = 5.471 Å, β = 90.15 °
La ×4 at 0.5676 0.5000 0.5011; neighbours 12 O at 2.42–3.05 Å
La ×4 at 0.9324 0.5000 0.9976; neighbours 12 O at 2.42–3.05 Å
La ×4 at 0.6983 0.5000 0.4903; neighbours 9 O at 2.37–3.02 Å
La ×4 at 0.8015 0.5000 0.9903; neighbours 9 O at 2.40–3.06 Å
Ni ×2 at 0.0000 0.5000 0.5000; neighbours 6 O at 1.90–1.93 Å
Ni ×2 at 0.5000 0.5000 0.0000; neighbours 6 O at 1.90–1.94 Å
Ni ×4 at 0.8614 0.5000 0.4979; neighbours 6 O at 1.88–2.19 Å
Ni ×4 at 0.6387 0.5000 0.9986; neighbours 6 O at 1.96–2.15 Å
O ×8 at 0.9911 0.2503 0.7492; neighbours 2 Ni at 1.93 Å, 4 La at 2.51–2.87 Å
O ×4 at 0.9327 0.5000 0.4404; neighbours 2 Ni at 1.90–2.01 Å, 4 La at 2.42–3.05 Å
O ×4 at 0.5674 0.5000 0.9436; neighbours 2 Ni at 1.90–2.00 Å, 4 La at 2.42–3.05 Å
O ×8 at 0.8673 0.2543 0.7443; neighbours 2 Ni at 1.89–1.97 Å, 4 La at 2.61–2.64 Å
O ×4 at 0.7832 0.5000 0.5409; neighbours 1 Ni at 2.19 Å, 5 La at 2.37–3.06 Å
O ×4 at 0.7157 0.5000 0.0362; neighbours 1 Ni at 2.15 Å, 5 La at 2.40–3.02 Å
O ×8 at 0.8545 0.2545 0.2548; neighbours 2 Ni at 1.88–1.96 Å, 4 La at 2.45–2.90 Å
Volume 204.4 Å³ per formula unit, formation energy -2.711 eV/atom

### Ni2La3O6
Space group I4/mmm (No. 139), 22 atoms in the conventional cell
Cell: a = 3.950 Å, c = 19.292 Å
La ×4 at 0.5000 0.5000 0.8162; neighbours 8 O at 2.35–2.76 Å
La ×2 at 0.0000 0.0000 0.5000; neighbours 8 O at 2.55 Å
Ni ×4 at 0.0000 0.0000 0.9173; neighbours 4 O at 1.98 Å
O ×8 at 0.0000 0.5000 0.5836; neighbours 2 Ni at 1.98 Å, 4 La at 2.55–2.76 Å
O ×4 at 0.5000 0.0000 0.7500; neighbours 4 La at 2.35 Å
Volume 150.5 Å³ per formula unit, formation energy -2.830 eV/atom


## Relaxed crystal structures (±0.03 eV/atom)

### Ni5La9O19
Space group Fmm2 (No. 42), 132 atoms in the conventional cell
Cell: a = 5.397 Å, b = 27.764 Å, c = 12.386 Å
La ×4 at 0.0000 0.0000 0.6016; neighbours 8 O at 2.46–2.78 Å
La ×8 at 0.0000 0.4086 0.6430; neighbours 9 O at 2.36–3.35 Å
La ×8 at 0.0000 0.3005 0.8650; neighbours 9 O at 2.32–3.05 Å
La ×8 at 0.5000 0.3958 0.8654; neighbours 8 O at 2.37–2.76 Å
La ×8 at 0.5000 0.2981 0.6382; neighbours 9 O at 2.36–3.33 Å
Ni ×8 at 0.0000 0.4014 0.9932; neighbours 6 O at 1.95–2.35 Å
Ni ×4 at 0.0000 0.0000 0.9916; neighbours 5 O at 1.87–2.02 Å
Ni ×8 at 0.0000 0.3009 0.5070; neighbours 6 O at 1.96–2.23 Å
O ×4 at 0.0000 0.5000 0.6545; neighbours 1 Ni at 2.02 Å, 4 La at 2.54–2.78 Å
O ×16 at 0.2676 0.4503 0.9852; neighbours 2 Ni at 1.87–1.99 Å, 3 La at 2.46–2.60 Å
O ×16 at 0.7509 0.3520 0.5194; neighbours 2 Ni at 1.95 Å, 4 La at 2.50–2.74 Å
O ×8 at 0.0000 0.3853 0.8261; neighbours 1 Ni at 2.12 Å, 4 La at 2.36–2.76 Å
O ×8 at 0.5000 0.4167 0.6802; neighbours 1 Ni at 2.35 Å, 5 La at 2.37–3.33 Å
O ×8 at 0.7500 0.2500 0.9929; neighbours 2 Ni at 1.96 Å, 4 La at 2.51–2.62 Å
O ×8 at 0.0000 0.1919 0.8274; neighbours 1 Ni at 2.23 Å, 5 La at 2.36–3.05 Å
O ×8 at 0.0000 0.2890 0.6793; neighbours 1 Ni at 2.16 Å, 5 La at 2.32–3.35 Å
Volume 464.0 Å³ per formula unit, formation energy -2.869 eV/atom

### Ni12La24O49
Space group P1 (No. 1), 85 atoms in the conventional cell
Cell: a = 7.736 Å, b = 12.214 Å, c = 13.656 Å, α = 69.09 °, β = 73.59 °, γ = 71.74 °
La: neighbours 9 to 10 O at 2.31–3.29 Å
Ni: neighbours 6 O at 1.87–2.25 Å
O: neighbours 0 to 2 Ni at 1.87–2.25 Å, 4 to 5 La at 2.31–3.29 Å
Volume 1123.4 Å³ per formula unit, formation energy -2.989 eV/atom

### NiLa2O4
Space group Cmce (No. 64), 28 atoms in the conventional cell
Cell: a = 5.428 Å, b = 12.435 Å, c = 5.561 Å
La ×8 at 0.5000 0.8639 0.5115; neighbours 9 O at 2.34–3.15 Å
Ni ×4 at 0.5000 0.0000 0.0000; neighbours 6 O at 1.95–2.22 Å
O ×8 at 0.7500 0.5123 0.7500; neighbours 2 Ni at 1.95 Å, 4 La at 2.52–2.65 Å
O ×8 at 0.5000 0.6772 0.4530; neighbours 1 Ni at 2.22 Å, 5 La at 2.34–3.15 Å
Volume 93.8 Å³ per formula unit, formation energy -3.011 eV/atom

### Ni4La8O17
Space group C2 (No. 5), 58 atoms in the conventional cell
Cell: a = 10.970 Å, b = 10.806 Å, c = 6.889 Å, β = 113.67 °
La ×4 at 0.5705 0.2496 0.2858; neighbours 10 O at 2.35–3.07 Å
La ×4 at 0.5755 0.7434 0.2779; neighbours 9 O at 2.36–2.96 Å
La ×4 at 0.3186 0.9968 0.2726; neighbours 9 O at 2.37–2.76 Å
La ×4 at 0.1822 0.9906 0.7083; neighbours 10 O at 2.31–3.23 Å
Ni ×2 at 0.5000 0.4990 0.0000; neighbours 6 O at 1.98–2.11 Å
Ni ×2 at 0.5000 0.9962 0.0000; neighbours 6 O at 1.96–2.15 Å
Ni ×4 at 0.7515 0.2438 0.0053; neighbours 6 O at 1.87–2.18 Å
O ×4 at 0.6236 0.3677 0.9805; neighbours 2 Ni at 1.90–2.00 Å, 4 La at 2.53–2.72 Å
O ×4 at 0.3056 0.2192 0.3334; neighbours 1 Ni at 2.18 Å, 5 La at 2.41–3.07 Å
O ×4 at 0.5846 0.9955 0.3404; neighbours 1 Ni at 2.15 Å, 5 La at 2.44–2.77 Å
O ×4 at 0.6727 0.7534 0.6511; neighbours 1 Ni at 2.17 Å, 5 La at 2.36–2.96 Å
O ×4 at 0.6246 0.1247 0.9928; neighbours 2 Ni at 1.87–1.96 Å, 4 La at 2.56–2.71 Å
O ×4 at 0.3805 0.6210 0.0469; neighbours 2 Ni at 1.88–1.98 Å, 4 La at 2.47–2.80 Å
O ×2 at 0.5000 0.3744 0.5000; neighbours 4 La at 2.31–2.35 Å
O ×4 at 0.6288 0.8666 0.0055; neighbours 2 Ni at 1.89–1.98 Å, 4 La at 2.55–2.66 Å
O ×4 at 0.1191 0.0161 0.3273; neighbours 1 Ni at 2.11 Å, 5 La at 2.37–3.23 Å
Volume 374.0 Å³ per formula unit, formation energy -2.929 eV/atom

### Ni3La4O8
Space group I4/mmm (No. 139), 30 atoms in the conventional cell
Cell: a = 3.955 Å, c = 25.933 Å
La ×4 at 0.0000 0.0000 0.2991; neighbours 8 O at 2.35–2.77 Å
La ×4 at 0.0000 0.0000 0.4340; neighbours 8 O at 2.51–2.61 Å
Ni ×4 at 0.0000 0.0000 0.1247; neighbours 4 O at 1.98 Å
Ni ×2 at 0.5000 0.5000 0.5000; neighbours 4 O at 1.98 Å
O ×8 at 0.0000 0.5000 0.3742; neighbours 2 Ni at 1.98 Å, 4 La at 2.51–2.77 Å
O ×4 at 0.0000 0.5000 0.2500; neighbours 4 La at 2.35 Å
O ×4 at 0.5000 0.0000 0.0000; neighbours 2 Ni at 1.98 Å, 4 La at 2.61 Å
Volume 202.8 Å³ per formula unit, formation energy -2.750 eV/atom

### Ni6La9O19
Space group C2/m (No. 12), 68 atoms in the conventional cell
Cell: a = 16.243 Å, b = 5.388 Å, c = 10.365 Å, β = 105.09 °
La ×4 at 0.8420 0.0000 0.0001; neighbours 9 O at 2.57–2.62 Å
La ×2 at 0.0000 0.5000 0.0000; neighbours 10 O at 2.65–2.69 Å
La ×4 at 0.7697 0.0000 0.6455; neighbours 9 O at 2.31–2.93 Å
La ×4 at 0.6101 0.5000 0.6416; neighbours 9 O at 2.41–2.76 Å
La ×4 at 0.9430 0.5000 0.6485; neighbours 9 O at 2.31–3.06 Å
Ni ×4 at 0.6960 0.0000 0.1677; neighbours 4 O at 1.87–1.89 Å
Ni ×4 at 0.5315 0.5000 0.1941; neighbours 6 O at 1.94–2.08 Å
Ni ×4 at 0.8586 0.5000 0.1652; neighbours 4 O at 1.86–1.88 Å
O ×4 at 0.7519 0.0000 0.4170; neighbours 5 La at 2.31–3.06 Å
O ×4 at 0.5602 0.5000 0.4019; neighbours 1 Ni at 2.08 Å, 5 La at 2.41–2.93 Å
O ×4 at 0.8941 0.5000 0.4182; neighbours 5 La at 2.31–2.90 Å
O ×8 at 0.6175 0.7593 0.1879; neighbours 2 Ni at 1.87–1.99 Å, 4 La at 2.53–2.68 Å
O ×8 at 0.9428 0.7398 0.1829; neighbours 2 Ni at 1.86–1.99 Å, 4 La at 2.54–2.65 Å
O ×8 at 0.7772 0.2497 0.1623; neighbours 2 Ni at 1.88 Å, 4 La at 2.58–2.71 Å
O ×2 at 0.5000 0.5000 0.0000; neighbours 2 Ni at 1.94 Å, 4 La at 2.57–2.69 Å
Volume 438.0 Å³ per formula unit, formation energy -2.811 eV/atom

### Ni16La24O55
Space group C2/m (No. 12), 190 atoms in the conventional cell
Cell: a = 12.077 Å, b = 20.246 Å, c = 10.803 Å, β = 116.64 °
La ×4 at 0.7612 0.5000 0.6321; neighbours 11 O at 2.63–2.89 Å
La ×2 at 0.0000 0.5000 0.5000; neighbours 12 O at 2.60–2.83 Å
La ×4 at 0.0000 0.6783 0.5000; neighbours 9 O at 2.31–2.79 Å
La ×8 at 0.7489 0.3218 0.6226; neighbours 9 O at 2.43–2.75 Å
La ×4 at 0.2474 0.5000 0.8739; neighbours 12 O at 2.53–2.85 Å
La ×8 at 0.2542 0.6794 0.8742; neighbours 9 O at 2.39–2.92 Å
La ×4 at 0.0000 0.6797 0.0000; neighbours 9 O at 2.34–2.84 Å
La ×8 at 0.9993 0.1775 0.7406; neighbours 9 O at 2.36–2.85 Å
La ×4 at 0.4991 0.5000 0.7607; neighbours 11 O at 2.58–2.87 Å
La ×2 at 0.0000 0.5000 0.0000; neighbours 12 O at 2.54–2.88 Å
Ni ×8 at 0.0014 0.4013 0.7513; neighbours 6 O at 1.87–2.17 Å
Ni ×4 at 0.0000 0.0830 0.5000; neighbours 4 O at 1.85 Å
Ni ×8 at 0.2499 0.5959 0.6242; neighbours 6 O at 1.95–2.15 Å
Ni ×8 at 0.2503 0.5965 0.1254; neighbours 6 O at 1.95–2.16 Å
Ni ×4 at 0.0000 0.9017 0.0000; neighbours 6 O at 1.87–2.15 Å
O ×8 at 0.8790 0.4071 0.5677; neighbours 2 Ni at 1.87–1.96 Å, 4 La at 2.57–2.68 Å
O ×4 at 0.0000 0.7925 0.5000; neighbours 5 La at 2.31–2.75 Å
O ×4 at 0.0116 0.5000 0.7598; neighbours 2 Ni at 2.00 Å, 4 La at 2.55–2.75 Å
O ×8 at 0.9884 0.2941 0.7424; neighbours 1 Ni at 2.17 Å, 5 La at 2.36–2.92 Å
O ×8 at 0.6205 0.5844 0.6816; neighbours 2 Ni at 1.85–1.98 Å, 4 La at 2.63–2.70 Å
O ×8 at 0.1239 0.3942 0.9339; neighbours 2 Ni at 1.87–1.95 Å, 4 La at 2.44–2.88 Å
O ×8 at 0.1241 0.3978 0.6911; neighbours 2 Ni at 1.87–1.96 Å, 4 La at 2.46–2.83 Å
O ×8 at 0.7408 0.7029 0.8586; neighbours 1 Ni at 2.16 Å, 5 La at 2.39–2.90 Å
O ×8 at 0.2544 0.2982 0.6176; neighbours 1 Ni at 2.15 Å, 5 La at 2.43–2.81 Å
O ×4 at 0.2399 0.5000 0.6359; neighbours 2 Ni at 1.95 Å, 4 La at 2.53–2.89 Å
O ×4 at 0.2348 0.5000 0.1015; neighbours 2 Ni at 1.97 Å, 4 La at 2.53–2.87 Å
O ×8 at 0.3781 0.5859 0.5586; neighbours 2 Ni at 1.85–1.98 Å, 4 La at 2.62–2.66 Å
O ×8 at 0.8784 0.4046 0.8116; neighbours 2 Ni at 1.87–1.96 Å, 4 La at 2.56–2.71 Å
O ×8 at 0.3789 0.4018 0.8157; neighbours 2 Ni at 1.87–1.95 Å, 4 La at 2.49–2.79 Å
O ×8 at 0.3777 0.4022 0.0610; neighbours 2 Ni at 1.87–1.95 Å, 4 La at 2.52–2.76 Å
O ×4 at 0.0000 0.7954 0.0000; neighbours 1 Ni at 2.15 Å, 5 La at 2.34–2.85 Å
O ×2 at 0.5000 0.5000 0.0000; neighbours 2 Ni at 1.99 Å, 4 La at 2.58–2.73 Å
Volume 1180.6 Å³ per formula unit, formation energy -2.806 eV/atom

### NiLaPO
Space group P4/nmm (No. 129), 8 atoms in the conventional cell, origin choice 2
Cell: a = 4.020 Å, c = 8.134 Å
La ×2 at 0.7500 0.7500 0.8480; neighbours 4 O at 2.36 Å, 5 P at 3.36–3.87 Å, 4 Ni at 3.47 Å
Ni ×2 at 0.7500 0.2500 0.5000; neighbours 4 P at 2.26 Å, 4 Ni at 2.84 Å, 4 La at 3.47 Å
P ×2 at 0.7500 0.7500 0.3720; neighbours 4 Ni at 2.26 Å, 5 La at 3.36–3.87 Å
O ×2 at 0.7500 0.2500 0.0000; neighbours 4 La at 2.36 Å
Volume 65.7 Å³ per formula unit, formation energy -2.097 eV/atom